Mixtures of solids and their lowest-energy products at 0 K (computed, machine-learned potential)

NdCl3 + Ag: no products of lower energy found
DyBr3 + SmBr3: no products of lower energy found
Li2Te + Gd: no products of lower energy found
Tb2Te3 + Cr2Te3: no products of lower energy found
TaCl5 + Pd: no products of lower energy found
In2Te3 + 2 Sc → 2 In + Sc2Te3   -5.19 ± 0.3 eV

NdCl3 + Os: no products of lower energy found
UO3 + TcO2: no products of lower energy found
Pr2Te3 + 6 Rb → 2 Pr + 3 Rb2Te   -1.95 ± 0.4 eV
2 PCl5 + 2 UCl6 → Cl2 + 2 UPCl10   -1.32 ± 0.5 eV
In2O3 + Lu2O3: no products of lower energy found
SnO2 + 2 Rb2O → Rb4SnO4   -2.74 ± 0.15 eV
3 CuBr2 + Ir → 3 CuBr + IrBr3   -0.67 ± 0.2 eV
ZrSe2 + Li2Se: no products of lower energy found

NdCl3 + La -> Nd + LaCl3   -38 ± 10 kJ/mol
ThF4 + Zn: no products of lower energy found
SrS + Np2S5: no products of lower energy found
CaTe + Ga: no products of lower energy found
DyBr3 + AcBr3: no products of lower energy found
3 SiI4 + 6 Hg -> Si + 3 Hg2I2 + 2 SiI3   -43 ± 40 kJ/mol
PmBr3 + YBr3: no products of lower energy found
GdN + Tb -> Gd + TbN   -15 ± 20 kJ/mol

Nd3Si2ClO8 polymorphs (±9 kJ/mol)

a) Pnma, 200.9 Å³ per formula unit, energy above the lowest 0.0 kJ/mol; a = 7.072 Å, b = 18.082 Å, c = 6.284 Å
   Nd (0.975, 0.592, 0.874): 7 O at 2.31–2.66 Å, 1 Cl at 2.96 Å
   Nd (0.192, 0.750, 0.381): 6 O at 2.39–2.56 Å, 2 Cl at 2.87–2.96 Å
   Si (0.466, 0.600, 0.121): 4 O at 1.61–1.66 Å
   Cl (0.942, 0.750, 0.759): 4 Nd at 2.87–2.96 Å
   O (0.704, 0.095, 0.048): 1 Si at 1.61 Å, 2 Nd at 2.32–2.41 Å
   O (0.651, 0.619, 0.972): 1 Si at 1.65 Å, 3 Nd at 2.42–2.56 Å
   O (0.982, 0.531, 0.217): 1 Si at 1.61 Å, 2 Nd at 2.31–2.41 Å
   O (0.453, 0.826, 0.276): 1 Si at 1.66 Å, 3 Nd at 2.39–2.66 Å

b) C2/c, 192.3 Å³ per formula unit, energy above the lowest 2.4 kJ/mol; a = 14.067 Å, b = 6.364 Å, c = 8.688 Å, β = 98.4 °
   Nd (0.685, 0.895, 0.670): 8 O at 2.40–2.84 Å, 1 Cl at 2.83 Å
   Nd (0.500, 0.575, 0.250): 8 O at 2.52–2.66 Å, 2 Cl at 2.88–3.48 Å
   Si (0.658, 0.445, 0.525): 4 O at 1.61–1.64 Å
   Cl (0.500, 0.028, 0.250): 4 Nd at 2.83–3.48 Å
   O (0.845, 0.887, 0.156): 1 Si at 1.61 Å, 3 Nd at 2.42–2.67 Å
   O (0.857, 0.761, 0.855): 1 Si at 1.61 Å, 3 Nd at 2.40–2.84 Å
   O (0.762, 0.442, 0.082): 1 Si at 1.64 Å, 3 Nd at 2.41–2.57 Å
   O (0.577, 0.628, 0.530): 1 Si at 1.63 Å, 3 Nd at 2.47–2.66 Å